## BaBPO5 polymorphs (calculated, machine-learned potential, ±1.2 kcal/mol)

a) P3_121, 100.9 Å³ per formula unit, relative energy 0.0 kcal/mol
   Ba: 10 O at 2.65–2.90 Å
   B: 4 O at 1.44–1.51 Å
   P: 4 O at 1.50–1.58 Å
   O: 1 P at 1.50 Å, 2 Ba at 2.65–2.80 Å
   O: 2 B at 1.44 Å, 2 Ba at 2.89 Å
   O: 1 B at 1.51 Å, 1 P at 1.58 Å, 2 Ba at 2.90 Å
b) P3_221, 100.9 Å³ per formula unit, relative energy 0.0 kcal/mol
   Ba: 10 O at 2.65–2.90 Å
   B: 4 O at 1.44–1.51 Å
   P: 4 O at 1.50–1.58 Å
   O: 2 B at 1.44 Å, 2 Ba at 2.89 Å
   O: 1 P at 1.50 Å, 2 Ba at 2.65–2.80 Å
   O: 1 B at 1.51 Å, 1 P at 1.58 Å, 2 Ba at 2.90 Å

---

## EBC4N4 (I4_1/a), E = K, Rb and Cs (±5 kJ/mol per atom)

- KBC4N4: a 6.921 Å, c 14.032 Å, E–N distance 2.88 Å, energy of formation -52 kJ/mol
- RbBC4N4: a 7.034 Å, c 14.437 Å, E–N distance 3.02 Å, energy of formation -59 kJ/mol
- CsBC4N4: a 7.246 Å, c 14.926 Å, E–N distance 3.19 Å, energy of formation -68 kJ/mol